Crystal structures (calculated, ±5 kJ/mol per atom)

### Li2TiV3O8
Space group P-1 (No. 2), 28 atoms in the conventional cell
Cell: a = 5.878 Å, b = 5.900 Å, c = 8.194 Å, α = 90.01 °, β = 90.78 °, γ = 90.19 °
Li ×2 at 0.4964 0.7489 0.8773
Li ×2 at 0.0051 0.2504 0.3763
Ti ×2 at 0.7537 0.7517 0.2472
V ×1 at 0.5000 0.5000 0.5000
V ×1 at 0.0000 0.5000 0.0000
V ×1 at 0.5000 0.0000 0.5000
V ×2 at 0.2515 0.7516 0.2564
V ×1 at 0.0000 0.0000 0.0000
O ×2 at 0.2258 0.7497 0.0205
O ×2 at 0.7392 0.2513 0.5197
O ×2 at 0.9973 0.9734 0.2463
O ×2 at 0.4984 0.4730 0.7410
O ×2 at 0.9952 0.5257 0.2420
O ×2 at 0.4979 0.0250 0.7410
O ×2 at 0.7679 0.7546 0.0133
O ×2 at 0.2779 0.2493 0.5114
Volume 142.1 Å³ per formula unit, formation energy -3637 kJ/mol

### ScNiBi
Space group F-43m (No. 216), 12 atoms in the conventional cell
Cell: a = 6.172 Å
Sc ×4 at 0.7500 0.7500 0.2500
Ni ×4 at 0.5000 0.5000 0.5000
Bi ×4 at 0.7500 0.2500 0.2500
Volume 58.8 Å³ per formula unit, formation energy -209 kJ/mol

### Ba11Bi10
Space group Immm (No. 71), 84 atoms in the conventional cell
Cell: a = 12.861 Å, b = 13.473 Å, c = 19.423 Å
Ba ×8 at 0.0000 0.7482 0.8124
Ba ×8 at 0.2517 0.5000 0.3040
Ba ×4 at 0.5000 0.5000 0.1452
Ba ×8 at 0.8299 0.5000 0.9013
Ba ×8 at 0.5000 0.1708 0.8910
Ba ×8 at 0.8252 0.8336 0.0000
Bi ×4 at 0.0000 0.5000 0.7549
Bi ×4 at 0.5000 0.5000 0.3842
Bi ×16 at 0.2872 0.2904 0.1783
Bi ×4 at 0.0000 0.6520 0.0000
Bi ×4 at 0.1244 0.5000 0.5000
Bi ×8 at 0.3823 0.3587 0.0000
Volume 841.4 Å³ per formula unit, formation energy -2257 kJ/mol

Crystal structure (±3 kJ/mol per atom)

LiTiV3O8
Space group P1 (No. 1), 13 atoms in the conventional cell
Cell: a = 5.114 Å, b = 5.811 Å, c = 5.840 Å, α = 61.26 °, β = 69.68 °, γ = 88.24 °
Li ×1 at 0.4977 0.2196 0.5139; neighbours 6 O at 2.00–2.22 Å
Ti ×1 at 0.9317 0.9769 0.0069; neighbours 6 O at 1.86–2.23 Å, 1 V at 2.87 Å
V ×1 at 0.0442 0.4876 0.9856; neighbours 6 O at 1.92–2.09 Å
V ×1 at 0.0445 0.9841 0.4665; neighbours 6 O at 1.73–2.15 Å, 1 V at 2.82 Å
V ×1 at 0.9806 0.4786 0.5177; neighbours 6 O at 1.76–2.04 Å, 1 V at 2.82 Å, 1 Ti at 2.87 Å
O ×1 at 0.7968 0.1218 0.2500; neighbours 1 Ti at 1.91 Å, 2 V at 1.98–2.04 Å, 1 Li at 2.05 Å
O ×1 at 0.8096 0.6187 0.7281; neighbours 3 V at 1.76–2.09 Å
O ×1 at 0.7910 0.6055 0.2485; neighbours 1 Ti at 1.90 Å, 2 V at 1.96–2.02 Å, 1 Li at 2.22 Å
O ×1 at 0.7687 0.1144 0.7390; neighbours 1 Ti at 1.86 Å, 2 V at 1.97–2.15 Å, 1 Li at 2.11 Å
O ×1 at 0.2092 0.8528 0.2536; neighbours 2 V at 1.73–2.04 Å, 1 Ti at 2.23 Å
O ×1 at 0.1999 0.3245 0.7597; neighbours 2 V at 1.92–1.97 Å, 1 Li at 2.00 Å, 1 Ti at 2.01 Å
O ×1 at 0.2213 0.3457 0.2788; neighbours 3 V at 1.91–2.03 Å, 1 Li at 2.18 Å
O ×1 at 0.2049 0.8698 0.7517; neighbours 2 V at 1.93–1.97 Å, 1 Ti at 1.99 Å, 1 Li at 2.08 Å
Volume 140.7 Å³ per formula unit, formation energy −3255 kJ/mol

Crystal structures (±5 kJ/mol per atom)

NaTiVS4
Space group Cm (No. 8), 14 atoms in the conventional cell
Cell: a = 13.847 Å, b = 3.430 Å, c = 5.881 Å, β = 97.71 °
Na ×2 at 0.7439 0.5000 0.1026; neighbours 6 S at 2.81–2.94 Å
Ti ×2 at 0.9935 0.5000 0.5091; neighbours 6 S at 2.36–2.47 Å
V ×2 at 0.9922 0.0000 0.9857; neighbours 6 S at 2.42–2.44 Å
S ×2 at 0.8928 0.0000 0.2973; neighbours 1 V at 2.44 Å, 2 Ti at 2.44 Å, 2 Na at 2.81 Å
S ×2 at 0.8878 0.5000 0.7934; neighbours 1 Ti at 2.36 Å, 2 V at 2.42 Å, 1 Na at 2.87 Å
S ×2 at 0.5924 0.0000 0.1893; neighbours 2 V at 2.42 Å, 1 Ti at 2.47 Å, 2 Na at 2.81 Å
S ×2 at 0.5983 0.5000 0.6896; neighbours 2 Ti at 2.40 Å, 1 V at 2.42 Å, 1 Na at 2.94 Å
Volume 138.4 Å³ per formula unit, formation energy -895 kJ/mol

---

LaMn4Bi3O12
Space group Pm (No. 6), 20 atoms in the conventional cell
Cell: a = 5.406 Å, b = 7.575 Å, c = 5.865 Å, β = 90.36 °
La ×1 at 0.4846 0.0000 0.4362; neighbours 9 O at 2.42–3.07 Å
Mn ×2 at 0.9987 0.7479 0.5021; neighbours 6 O at 1.91–2.26 Å
Mn ×2 at 0.4989 0.2508 0.9984; neighbours 6 O at 1.92–2.23 Å
Bi ×1 at 0.0077 0.0000 0.9346; neighbours 8 O at 2.29–2.68 Å
Bi ×1 at 0.5060 0.5000 0.5646; neighbours 8 O at 2.29–2.66 Å
Bi ×1 at 0.9912 0.5000 0.0642; neighbours 8 O at 2.29–2.68 Å
O ×1 at 0.5954 0.0000 0.0199; neighbours 2 Mn at 1.97 Å, 1 Bi at 2.29 Å, 1 La at 2.52 Å
O ×1 at 0.9239 0.0000 0.5210; neighbours 2 Mn at 1.96 Å, 2 La at 2.42–3.07 Å, 1 Bi at 2.46 Å
O ×1 at 0.4040 0.5000 0.9776; neighbours 2 Mn at 1.96 Å, 2 Bi at 2.29–2.49 Å
O ×1 at 0.0951 0.5000 0.4682; neighbours 2 Mn at 1.96 Å, 2 Bi at 2.29–2.43 Å
O ×2 at 0.2891 0.7853 0.6814; neighbours 2 Mn at 1.91–2.19 Å, 1 La at 2.42 Å, 2 Bi at 2.55–2.68 Å
O ×2 at 0.2118 0.2032 0.1787; neighbours 2 Mn at 1.92–2.26 Å, 2 Bi at 2.37–2.63 Å, 1 La at 2.61 Å
O ×2 at 0.7063 0.2933 0.3237; neighbours 2 Mn at 1.92–2.23 Å, 2 Bi at 2.38–2.68 Å, 1 La at 2.61 Å
O ×2 at 0.7911 0.7068 0.8226; neighbours 2 Mn at 1.92–2.22 Å, 3 Bi at 2.37–2.66 Å
Volume 240.2 Å³ per formula unit, formation energy -3753 kJ/mol

---

KAg2MgSbS4
Space group C2 (No. 5), 18 atoms in the conventional cell
Cell: a = 8.798 Å, b = 8.331 Å, c = 6.719 Å, β = 118.20 °
K ×2 at 0.5000 0.3938 0.0000; neighbours 6 S at 2.99–3.57 Å
Mg ×2 at 0.5000 0.9262 0.0000; neighbours 4 S at 2.48–2.54 Å
Ag ×4 at 0.8174 0.1440 0.3564; neighbours 3 S at 2.46–2.65 Å
Sb ×2 at 0.5000 0.0830 0.5000; neighbours 4 S at 2.48–2.68 Å
S ×4 at 0.3254 0.8831 0.5766; neighbours 2 Ag at 2.46–2.65 Å, 1 Sb at 2.48 Å, 1 Mg at 2.54 Å, 1 K at 3.57 Å
S ×4 at 0.7059 0.1015 0.9473; neighbours 1 Ag at 2.47 Å, 1 Mg at 2.48 Å, 1 Sb at 2.68 Å, 2 K at 2.99–3.15 Å
Volume 217.0 Å³ per formula unit, formation energy -550 kJ/mol

---

TmPd2Bi
Space group Fm-3m (No. 225), 16 atoms in the conventional cell
Cell: a = 6.767 Å
Tm ×4 at 0.0000 0.5000 0.0000; neighbours 8 Pd at 2.93 Å, 6 Bi at 3.38 Å
Bi ×4 at 0.0000 0.0000 0.0000; neighbours 8 Pd at 2.93 Å, 6 Tm at 3.38 Å
Pd ×8 at 0.2500 0.7500 0.2500; neighbours 4 Bi at 2.93 Å, 4 Tm at 2.93 Å, 6 Pd at 3.38 Å
Volume 77.5 Å³ per formula unit, formation energy -319 kJ/mol
Same arrangement of atoms: VRu2Sn, Zr2ReRh, LiPd2In, NiCu2Sn

---

MnFeNF6
Space group Pbcn (No. 60), 72 atoms in the conventional cell
Cell: a = 7.519 Å, b = 12.334 Å, c = 10.417 Å
Mn ×8 at 0.2510 0.6376 0.0660; neighbours 6 F at 1.85–2.07 Å
Fe ×8 at 0.2467 0.6439 0.4255; neighbours 6 F at 1.86–2.02 Å
N ×4 at 0.5000 0.9047 0.2500
N ×4 at 0.5000 0.4335 0.2500
F ×8 at 0.2793 0.0985 0.2560; neighbours 1 Fe at 1.86 Å, 1 Mn at 2.05 Å
F ×8 at 0.2198 0.7917 0.3869; neighbours 1 Fe at 1.88 Å, 1 Mn at 2.07 Å
F ×8 at 0.2193 0.9961 0.0101; neighbours 1 Mn at 1.85 Å, 1 Fe at 1.96 Å
F ×8 at 0.0054 0.6241 0.0411; neighbours 1 Mn at 1.87 Å, 1 Fe at 1.94 Å
F ×8 at 0.2258 0.7842 0.0986; neighbours 1 Mn at 1.85 Å, 1 Fe at 2.02 Å
F ×8 at 0.4967 0.6493 0.0927; neighbours 1 Mn at 1.87 Å, 1 Fe at 1.94 Å
Volume 120.8 Å³ per formula unit, formation energy -1527 kJ/mol

---

LiCuS
Space group Pnma (No. 62), 12 atoms in the conventional cell
Cell: a = 8.188 Å, b = 4.921 Å, c = 5.079 Å
Li ×4 at 0.1341 0.2500 0.5143; neighbours 4 S at 2.44–2.67 Å
Cu ×4 at 0.0000 0.5000 0.0000; neighbours 2 S at 2.18 Å, 2 Cu at 2.46 Å
S ×4 at 0.1318 0.7500 0.7169; neighbours 2 Cu at 2.18 Å, 4 Li at 2.44–2.67 Å
Volume 51.2 Å³ per formula unit, formation energy -249 kJ/mol

---

Sr2ZrSnO6
Space group Fm-3m (No. 225), 40 atoms in the conventional cell
Cell: a = 8.156 Å
Sr ×8 at 0.7500 0.2500 0.2500; neighbours 12 O at 2.88 Å
Zr ×4 at 0.0000 0.0000 0.0000; neighbours 6 O at 2.06 Å
Sn ×4 at 0.0000 0.5000 0.0000; neighbours 6 O at 2.02 Å
O ×24 at 0.7480 0.0000 0.0000; neighbours 1 Sn at 2.02 Å, 1 Zr at 2.06 Å, 4 Sr at 2.88 Å
Volume 135.6 Å³ per formula unit, formation energy -3012 kJ/mol
Same arrangement of atoms: K2CuNdI6, Cs2NaCeI6, Ba2TbMoO6, Rb2BiAuCl6

---

AgBF4
Space group Pnma (No. 62), 24 atoms in the conventional cell
Cell: a = 7.960 Å, b = 5.286 Å, c = 6.701 Å
Ag ×4 at 0.6789 0.2500 0.1679; neighbours 6 F at 2.51–2.63 Å
B ×4 at 0.9354 0.7500 0.1831; neighbours 4 F at 1.38–1.41 Å
F ×4 at 0.5876 0.7500 0.4170; neighbours 1 B at 1.38 Å, 1 Ag at 2.51 Å
F ×4 at 0.3016 0.7500 0.4501; neighbours 1 B at 1.39 Å, 1 Ag at 2.56 Å
F ×8 at 0.4249 0.5344 0.1948; neighbours 1 B at 1.41 Å, 2 Ag at 2.53–2.63 Å
Volume 70.5 Å³ per formula unit, formation energy -1469 kJ/mol

Polymorphs of Li2TiV5O12 (±7 meV/atom)

A) P1, 222.8 Å³ per formula unit, relative energy 12 meV/atom; a = 5.592 Å, b = 6.697 Å, c = 6.716 Å, α = 73.2 °, β = 72.5 °, γ = 72.1 °
   Li: 4 to 5 O at 1.88–2.45 Å
   Ti: 6 O at 1.86–2.05 Å
   V: 5 to 6 O at 1.70–2.68 Å, 0 to 1 V at 2.86 Å
   O: 2 to 4 V at 1.70–2.68 Å, 0 to 1 Ti at 1.86–2.05 Å, 0 to 1 Li at 1.88–2.45 Å
B) P1, 217.0 Å³ per formula unit, relative energy 0 meV/atom; a = 5.624 Å, b = 6.575 Å, c = 12.731 Å, α = 102.1 °, β = 97.0 °, γ = 106.1 °
   Li: 4 to 5 O at 1.89–2.34 Å
   Ti: 6 O at 1.82–2.07 Å, 0 to 1 V at 2.86 Å
   V: 5 to 6 O at 1.70–2.68 Å, 0 to 1 V at 2.88 Å, 0 to 1 Ti at 2.86 Å
   O: 1 to 4 V at 1.70–2.68 Å, 0 to 1 Ti at 1.82–2.07 Å, 0 to 1 Li at 1.89–2.34 Å